## Relaxed crystal structures (computed, machine-learned potential, ±3 kJ/mol per atom)

Li2VF6
Space group C2/m (No. 12), 54 atoms in the conventional cell
Cell: a = 14.629 Å, b = 8.590 Å, c = 4.420 Å, β = 91.41 °
Li ×4 at 0.5000 0.8414 0.0000
Li ×8 at 0.6685 0.3132 0.0248
V ×4 at 0.6664 0.0000 0.5123
V ×2 at 0.5000 0.5000 0.0000
F ×8 at 0.5548 0.6601 0.7900
F ×4 at 0.5662 0.0000 0.7491
F ×8 at 0.6121 0.8469 0.2700
F ×8 at 0.7184 0.8446 0.7629
F ×4 at 0.1039 0.0000 0.2270
F ×4 at 0.7641 0.0000 0.2884
Volume 92.6 Å³ per formula unit, formation energy -2655 kJ/mol

---

Li3VF7
Space group Imm2 (No. 44), 22 atoms in the conventional cell
Cell: a = 5.813 Å, b = 5.900 Å, c = 7.809 Å
Li ×4 at 0.5000 0.7495 0.0879
Li ×2 at 0.0000 0.0000 0.9244
V ×2 at 0.5000 0.0000 0.4848
F ×8 at 0.2152 0.7361 0.9737
F ×2 at 0.5000 0.0000 0.7032
F ×2 at 0.0000 0.0000 0.7028
F ×2 at 0.5000 0.0000 0.2428
Volume 133.9 Å³ per formula unit, formation energy -3243 kJ/mol

---

Li2VF6
Space group C2/m (No. 12), 18 atoms in the conventional cell
Cell: a = 4.778 Å, b = 8.374 Å, c = 4.388 Å, β = 91.19 °
Li ×4 at 0.0000 0.3267 0.5000
V ×2 at 0.0000 0.0000 0.0000
F ×4 at 0.1967 0.5000 0.2342
F ×8 at 0.3391 0.3430 0.7508
Volume 87.8 Å³ per formula unit, formation energy -2676 kJ/mol

---

LiV2F7
Space group Cc (No. 9), 40 atoms in the conventional cell
Cell: a = 7.246 Å, b = 6.317 Å, c = 10.144 Å, β = 96.44 °
Li ×4 at 0.0314 0.6659 0.9808
V ×4 at 0.7762 0.4487 0.7475
V ×4 at 0.2271 0.4520 0.7500
F ×4 at 0.7996 0.7027 0.8679
F ×4 at 0.7070 0.7000 0.6297
F ×4 at 0.0033 0.0472 0.2543
F ×4 at 0.2573 0.6950 0.6336
F ×4 at 0.0187 0.4132 0.8589
F ×4 at 0.2416 0.7034 0.8701
F ×4 at 0.9838 0.4862 0.6364
Volume 115.3 Å³ per formula unit, formation energy -2972 kJ/mol

---

LiVF5
Space group Pnma (No. 62), 28 atoms in the conventional cell
Cell: a = 5.851 Å, b = 7.488 Å, c = 7.484 Å
Li ×4 at 0.2726 0.2500 0.6481
V ×4 at 0.2661 0.7500 0.5969
F ×4 at 0.5050 0.2500 0.9864
F ×4 at 0.3988 0.7500 0.3735
F ×4 at 0.4096 0.2500 0.3182
F ×8 at 0.2849 0.9822 0.6255
Volume 82.0 Å³ per formula unit, formation energy -2034 kJ/mol

---

LiVF4
Space group C2/m (No. 12), 12 atoms in the conventional cell
Cell: a = 10.012 Å, b = 2.951 Å, c = 6.318 Å, β = 127.30 °
Li ×2 at 0.0000 0.5000 0.5000
V ×2 at 0.5000 0.5000 0.0000
F ×4 at 0.3387 0.0000 0.8532
F ×4 at 0.0091 0.0000 0.3076
Volume 74.2 Å³ per formula unit, formation energy -1809 kJ/mol

---

LiV2F7
Space group C2/c (No. 15), 40 atoms in the conventional cell
Cell: a = 12.793 Å, b = 6.946 Å, c = 7.345 Å, β = 124.62 °
Li ×4 at 0.2500 0.2500 0.5000
V ×4 at 0.5000 0.0000 0.0000
V ×4 at 0.7500 0.7500 0.0000
F ×8 at 0.7011 0.4925 0.9507
F ×8 at 0.3713 0.8147 0.8189
F ×8 at 0.3714 0.8118 0.4271
F ×4 at 0.5000 0.0936 0.7500
Volume 134.3 Å³ per formula unit, formation energy -3022 kJ/mol

---

Li2VF4
Space group Cmmm (No. 65), 14 atoms in the conventional cell
Cell: a = 5.716 Å, b = 8.562 Å, c = 3.026 Å
Li ×4 at 0.7500 0.2500 0.5000
V ×2 at 0.5000 0.5000 0.0000
F ×4 at 0.5000 0.7380 0.0000
F ×4 at 0.2390 0.0000 0.5000
Volume 74.0 Å³ per formula unit, formation energy -2015 kJ/mol

* * *

## Relaxed crystal structures (±0.7 kcal/mol per atom)

### LiVF4
Space group P-1 (No. 2), 36 atoms in the conventional cell
Cell: a = 6.481 Å, b = 7.814 Å, c = 9.072 Å, α = 104.59 °, β = 99.09 °, γ = 93.33 °
Li ×2 at 0.9227 0.0761 0.3002
Li ×2 at 0.1503 0.5900 0.3673
Li ×2 at 0.4762 0.6785 0.8646
V ×2 at 0.0231 0.6937 0.9924
V ×2 at 0.3052 0.2877 0.5675
V ×2 at 0.4020 0.9119 0.2349
F ×2 at 0.0767 0.7801 0.8302
F ×2 at 0.0022 0.7530 0.4925
F ×2 at 0.0377 0.5554 0.1469
F ×2 at 0.0942 0.9140 0.1631
F ×2 at 0.2952 0.1147 0.6985
F ×2 at 0.3107 0.4842 0.7312
F ×2 at 0.5049 0.9005 0.8309
F ×2 at 0.3319 0.0673 0.4156
F ×2 at 0.3043 0.4121 0.4184
F ×2 at 0.3850 0.7307 0.3540
F ×2 at 0.3450 0.7124 0.0513
F ×2 at 0.2593 0.3015 0.0236
Volume 72.8 Å³ per formula unit, formation energy -431 kcal/mol

---

### LiVF5
Space group P2_1/c (No. 14), 28 atoms in the conventional cell
Cell: a = 5.146 Å, b = 9.964 Å, c = 6.228 Å, β = 105.40 °
Li ×4 at 0.9683 0.7357 0.1157
V ×4 at 0.5587 0.9607 0.2613
F ×4 at 0.8321 0.0803 0.3153
F ×4 at 0.7874 0.8183 0.3143
F ×4 at 0.7383 0.3541 0.3070
F ×4 at 0.6253 0.5832 0.0881
F ×4 at 0.6350 0.5806 0.4686
Volume 77.0 Å³ per formula unit, formation energy -476 kcal/mol

---

### Li2VF5
Space group Pnma (No. 62), 32 atoms in the conventional cell
Cell: a = 8.882 Å, b = 6.149 Å, c = 5.960 Å
Li ×8 at 0.3302 0.4720 0.0442
V ×4 at 0.4839 0.2500 0.5641
F ×4 at 0.4502 0.2500 0.8943
F ×8 at 0.4324 0.0356 0.3265
F ×4 at 0.3183 0.7500 0.5819
F ×4 at 0.2620 0.2500 0.5859
Volume 81.4 Å³ per formula unit, formation energy -577 kcal/mol

---

### Li4VF8
Space group P1 (No. 1), 13 atoms in the conventional cell
Cell: a = 4.945 Å, b = 5.320 Å, c = 5.971 Å, α = 75.74 °, β = 81.99 °, γ = 63.83 °
Li ×1 at 0.5703 0.3969 0.1948
Li ×1 at 0.0269 0.5556 0.9995
Li ×1 at 0.3330 0.9601 0.2091
Li ×1 at 0.5943 0.0427 0.7927
V ×1 at 0.9817 0.5081 0.5113
F ×1 at 0.4044 0.2926 0.5156
F ×1 at 0.4114 0.2611 0.0203
F ×1 at 0.0775 0.7247 0.2421
F ×1 at 0.9948 0.7505 0.6805
F ×1 at 0.9536 0.2677 0.7623
F ×1 at 0.9627 0.2811 0.3188
F ×1 at 0.6014 0.7193 0.0135
F ×1 at 0.5881 0.7396 0.4660
Volume 136.6 Å³ per formula unit, formation energy -919 kcal/mol

---

### LiVF3
Space group C2/m (No. 12), 20 atoms in the conventional cell
Cell: a = 12.441 Å, b = 3.189 Å, c = 5.912 Å, β = 101.36 °
Li ×4 at 0.4164 0.5000 0.1979
V ×4 at 0.1546 0.5000 0.3219
F ×4 at 0.3427 0.5000 0.8949
F ×4 at 0.3284 0.5000 0.4335
F ×4 at 0.4890 0.0000 0.2509
Volume 57.5 Å³ per formula unit, formation energy -346 kcal/mol

---

### LiVF6
Space group R-3 (No. 148), 24 atoms in the conventional cell
Cell: a = 4.961 Å, c = 13.109 Å
Li ×3 at 0.3333 0.6667 0.6667
V ×3 at 0.0000 0.0000 0.5000
F ×18 at 0.6890 0.9549 0.5780
Volume 93.1 Å³ per formula unit, formation energy -516 kcal/mol